## Crystal structures (computed, ±4 kJ/mol per atom)

### TlCu2P2O7
Space group Pbca (No. 61), 96 atoms in the conventional cell
Cell: a = 8.599 Å, b = 9.223 Å, c = 16.540 Å
Tl ×8 at 0.7069 0.5025 0.1679; neighbours 4 O at 2.71–3.04 Å
Cu ×8 at 0.0549 0.7527 0.1834; neighbours 3 O at 1.85–2.45 Å
Cu ×8 at 0.7184 0.0229 0.4357; neighbours 5 O at 1.94–2.39 Å
P ×8 at 0.9320 0.7068 0.0188; neighbours 4 O at 1.52–1.61 Å
P ×8 at 0.9279 0.7107 0.8510; neighbours 4 O at 1.52–1.60 Å
O ×8 at 0.4455 0.1697 0.0814; neighbours 1 P at 1.52 Å, 2 Cu at 1.85–2.39 Å
O ×8 at 0.3828 0.6304 0.1506; neighbours 1 P at 1.52 Å, 1 Cu at 1.94 Å, 1 Tl at 3.04 Å
O ×8 at 0.6170 0.3647 0.0222; neighbours 1 P at 1.52 Å, 1 Cu at 1.97 Å, 1 Tl at 2.83 Å
O ×8 at 0.0188 0.6813 0.9340; neighbours 2 P at 1.60 Å
O ×8 at 0.7959 0.6021 0.0206; neighbours 1 P at 1.52 Å, 1 Cu at 1.94 Å, 1 Tl at 2.71 Å
O ×8 at 0.9497 0.1755 0.7123; neighbours 1 P at 1.52 Å, 1 Cu at 1.85 Å, 1 Tl at 2.76 Å
O ×8 at 0.7105 0.3909 0.3490; neighbours 1 P at 1.52 Å, 2 Cu at 1.98–2.45 Å
Volume 164.0 Å³ per formula unit, formation energy -2142 kJ/mol

---

### TlCuP3O9
Space group P2_1/c (No. 14), 56 atoms in the conventional cell
Cell: a = 5.118 Å, b = 11.525 Å, c = 13.038 Å, β = 97.28 °
Tl ×4 at 0.5646 0.1475 0.7481; neighbours 5 O at 2.67–2.97 Å
Cu ×2 at 0.5000 0.0000 0.0000; neighbours 6 O at 1.95–2.36 Å
Cu ×2 at 0.5000 0.0000 0.5000; neighbours 6 O at 1.93–2.43 Å
P ×4 at 0.9926 0.9068 0.8653; neighbours 4 O at 1.48–1.60 Å
P ×4 at 0.0249 0.9213 0.6416; neighbours 4 O at 1.48–1.60 Å
P ×4 at 0.7514 0.7524 0.0065; neighbours 4 O at 1.49–1.59 Å
O ×4 at 0.8253 0.0062 0.8874; neighbours 1 P at 1.48 Å, 1 Cu at 2.36 Å, 1 Tl at 2.67 Å
O ×4 at 0.7170 0.4106 0.6051; neighbours 1 P at 1.49 Å, 1 Cu at 1.95 Å
O ×4 at 0.6957 0.4565 0.8441; neighbours 1 P at 1.48 Å, 1 Cu at 2.43 Å, 1 Tl at 2.77 Å
O ×4 at 0.5518 0.6621 0.9724; neighbours 1 P at 1.49 Å, 1 Cu at 1.93 Å, 1 Tl at 2.87 Å
O ×4 at 0.9964 0.8041 0.5758; neighbours 2 P at 1.59 Å
O ×4 at 0.6644 0.6443 0.5615; neighbours 1 P at 1.49 Å, 1 Cu at 1.99 Å, 1 Tl at 2.88 Å
O ×4 at 0.9374 0.8711 0.7463; neighbours 2 P at 1.60 Å
O ×4 at 0.8811 0.7885 0.9075; neighbours 2 P at 1.58–1.60 Å
O ×4 at 0.8255 0.4914 0.0977; neighbours 1 P at 1.49 Å, 1 Cu at 1.97 Å, 1 Tl at 2.97 Å
Volume 190.7 Å³ per formula unit, formation energy -2834 kJ/mol

---

### TlCuPO4
Space group C2/c (No. 15), 56 atoms in the conventional cell
Cell: a = 6.674 Å, b = 6.959 Å, c = 17.602 Å, β = 93.31 °
Tl ×8 at 0.4889 0.7025 0.0598; neighbours 4 O at 2.57–3.09 Å
Cu ×8 at 0.2483 0.9128 0.2493; neighbours 4 O at 1.91–1.95 Å
P ×8 at 0.4649 0.1624 0.1450; neighbours 4 O at 1.51–1.58 Å
O ×8 at 0.2957 0.1633 0.2044; neighbours 1 P at 1.58 Å, 2 Cu at 1.95 Å
O ×8 at 0.6292 0.8442 0.9349; neighbours 1 P at 1.51 Å, 2 Tl at 2.57–2.63 Å
O ×8 at 0.5886 0.9776 0.1614; neighbours 1 P at 1.55 Å, 1 Cu at 1.91 Å, 1 Tl at 2.68 Å
O ×8 at 0.5884 0.3463 0.1596; neighbours 1 P at 1.54 Å, 1 Cu at 1.91 Å, 1 Tl at 3.09 Å
Volume 102.0 Å³ per formula unit, formation energy -1194 kJ/mol

---

### CuU2P2O20
Space group P1 (No. 1), 50 atoms in the conventional cell
Cell: a = 6.879 Å, b = 6.911 Å, c = 15.733 Å, α = 91.77 °, β = 95.69 °, γ = 90.15 °
U ×1 at 0.7522 0.7005 0.4585; neighbours 6 O at 1.77–2.25 Å
U ×1 at 0.3068 0.1982 0.5444; neighbours 6 O at 1.76–2.25 Å
U ×1 at 0.6754 0.7192 0.9329; neighbours 7 O at 1.77–3.21 Å
U ×1 at 0.1924 0.2403 0.0638; neighbours 6 O at 1.77–2.25 Å
Cu ×1 at 0.7162 0.7402 0.6967; neighbours 4 O at 1.83–2.06 Å
Cu ×1 at 0.2798 0.2547 0.3044; neighbours 4 O at 1.84–2.04 Å
P ×1 at 0.1931 0.7416 0.0003; neighbours 4 O at 1.54 Å
P ×1 at 0.6872 0.2367 0.9967; neighbours 4 O at 1.53 Å
P ×1 at 0.2767 0.6924 0.5014; neighbours 4 O at 1.53 Å
P ×1 at 0.7828 0.1970 0.5012; neighbours 4 O at 1.53 Å
O ×1 at 0.7421 0.6808 0.3459; neighbours 1 U at 1.77 Å
O ×1 at 0.3258 0.1913 0.6570; neighbours 1 U at 1.76 Å
O ×1 at 0.7553 0.7240 0.5800; neighbours 1 Cu at 1.88 Å, 1 U at 1.91 Å
O ×1 at 0.2997 0.2141 0.4230; neighbours 1 Cu at 1.89 Å, 1 U at 1.91 Å
O ×1 at 0.6844 0.6891 0.0444; neighbours 1 U at 1.77 Å
O ×1 at 0.1334 0.2090 0.9524; neighbours 1 U at 1.77 Å
O ×1 at 0.6710 0.7367 0.8095; neighbours 1 Cu at 1.83 Å, 1 U at 1.95 Å
O ×1 at 0.2431 0.2606 0.1874; neighbours 1 Cu at 1.84 Å, 1 U at 1.94 Å
O ×1 at 0.2023 0.5583 0.0532; neighbours 1 P at 1.54 Å, 1 U at 2.21 Å
O ×1 at 0.2169 0.9180 0.0627; neighbours 1 P at 1.54 Å, 1 U at 2.23 Å
O ×1 at 0.5036 0.2608 0.0440; neighbours 1 P at 1.54 Å, 1 U at 2.20 Å
O ×1 at 0.8662 0.2520 0.0641; neighbours 1 P at 1.54 Å, 1 U at 2.25 Å
O ×1 at 0.6965 0.3942 0.9300; neighbours 1 P at 1.54 Å, 1 U at 2.25 Å
O ×1 at 0.6821 0.0386 0.9497; neighbours 1 P at 1.53 Å, 1 U at 2.21 Å
O ×1 at 0.3537 0.7425 0.9390; neighbours 1 P at 1.54 Å, 1 U at 2.23 Å
O ×1 at 0.9952 0.7474 0.9454; neighbours 1 P at 1.54 Å, 1 U at 2.20 Å
O ×1 at 0.2692 0.5189 0.5598; neighbours 1 P at 1.54 Å, 1 U at 2.24 Å
O ×1 at 0.3422 0.8761 0.5536; neighbours 1 P at 1.53 Å, 1 U at 2.25 Å
O ×1 at 0.6322 0.2367 0.5652; neighbours 1 P at 1.53 Å, 1 U at 2.24 Å
O ×1 at 0.9846 0.1504 0.5456; neighbours 1 P at 1.53 Å, 1 U at 2.24 Å
O ×1 at 0.7994 0.3791 0.4495; neighbours 1 P at 1.53 Å, 1 U at 2.25 Å
O ×1 at 0.7106 0.0207 0.4448; neighbours 1 P at 1.54 Å, 1 U at 2.25 Å
O ×1 at 0.4280 0.6493 0.4376; neighbours 1 P at 1.54 Å, 1 U at 2.25 Å
O ×1 at 0.0743 0.7254 0.4549; neighbours 1 P at 1.53 Å, 1 U at 2.23 Å
O ×1 at 0.8885 0.9417 0.1488; neighbours 2 O at 1.46 Å
O ×1 at 0.8622 0.7892 0.2104; neighbours 2 O at 1.46 Å
O ×1 at 0.7051 0.0247 0.1726; neighbours 2 O at 1.46 Å
O ×1 at 0.6532 0.8326 0.2000; neighbours 2 O at 1.46 Å
O ×1 at 0.1531 0.2733 0.7948; neighbours 2 O at 1.46 Å
O ×1 at 0.1698 0.4771 0.8247; neighbours 2 O at 1.47 Å
O ×1 at 0.3592 0.2570 0.8260; neighbours 2 O at 1.46 Å
O ×1 at 0.3752 0.4625 0.8067; neighbours 2 O at 1.47 Å, 1 U at 3.21 Å
O ×1 at 0.9429 0.0652 0.3275; neighbours 1 O at 1.21 Å
O ×1 at 0.9904 0.2203 0.3027; neighbours 1 O at 1.21 Å, 1 Cu at 2.00 Å
O ×1 at 0.5673 0.3154 0.2975; neighbours 1 O at 1.21 Å, 1 Cu at 2.04 Å
O ×1 at 0.6164 0.3908 0.2348; neighbours 1 O at 1.21 Å
O ×1 at 0.7389 0.0369 0.7068; neighbours 1 O at 1.21 Å, 1 Cu at 2.06 Å
O ×1 at 0.9557 0.4327 0.6660; neighbours 1 O at 1.21 Å
O ×1 at 0.7266 0.1212 0.7743; neighbours 1 O at 1.21 Å
O ×1 at 0.8210 0.4647 0.7079; neighbours 1 O at 1.21 Å, 1 Cu at 2.04 Å
Volume 372.0 Å³ per formula unit, formation energy -3790 kJ/mol

---

### Cu2UP2O10
Space group C2/m (No. 12), 30 atoms in the conventional cell
Cell: a = 14.010 Å, b = 5.750 Å, c = 5.021 Å, β = 107.21 °
U ×2 at 0.0000 0.0000 0.5000; neighbours 6 O at 1.81–2.25 Å
Cu ×4 at 0.2500 0.7500 0.0000; neighbours 4 O at 1.95 Å
P ×4 at 0.3500 0.0000 0.5815; neighbours 4 O at 1.51–1.56 Å
O ×4 at 0.2804 0.0000 0.2753; neighbours 1 P at 1.56 Å, 2 Cu at 1.95 Å
O ×8 at 0.4122 0.2188 0.6334; neighbours 1 P at 1.51 Å, 1 U at 2.25 Å
O ×4 at 0.0924 0.0000 0.8385; neighbours 1 U at 1.81 Å
O ×4 at 0.2174 0.5000 0.2224; neighbours 1 P at 1.55 Å, 2 Cu at 1.96 Å
Volume 193.2 Å³ per formula unit, formation energy -3383 kJ/mol

---

### CuUPO
Space group P4/nmm (No. 129), 8 atoms in the conventional cell, origin choice 2
Cell: a = 3.773 Å, c = 8.191 Å
U ×2 at 0.7500 0.7500 0.3358; neighbours 4 O at 2.32 Å, 4 P at 2.96 Å, 4 Cu at 3.34 Å
Cu ×2 at 0.7500 0.2500 0.0000; neighbours 4 P at 2.39 Å, 4 Cu at 2.67 Å, 4 U at 3.34 Å
P ×2 at 0.2500 0.2500 0.1788; neighbours 4 Cu at 2.39 Å, 4 U at 2.96 Å
O ×2 at 0.2500 0.7500 0.5000; neighbours 4 U at 2.32 Å
Volume 58.3 Å³ per formula unit, formation energy -730 kJ/mol
Same arrangement of atoms: BaZnAsF, BaCuTeF, CuThPO, BaCdAsF

---

## Crystal structures (±0.9 kcal/mol per atom)

CuU2P2O20
Space group Cmm2 (No. 35), 50 atoms in the conventional cell
Cell: a = 9.694 Å, b = 9.897 Å, c = 8.284 Å
U ×2 at 0.5000 0.5000 0.8857
U ×2 at 0.5000 0.0000 0.1111
Cu ×2 at 0.5000 0.5000 0.3523
P ×4 at 0.2500 0.2500 0.9972
O ×8 at 0.4357 0.6922 0.4010
O ×8 at 0.0730 0.4288 0.6174
O ×2 at 0.5000 0.5000 0.1104
O ×2 at 0.5000 0.0000 0.8961
O ×8 at 0.3401 0.3388 0.8865
O ×8 at 0.6612 0.1618 0.1072
O ×2 at 0.5000 0.5000 0.6640
O ×2 at 0.5000 0.0000 0.3282
Volume 397.4 Å³ per formula unit, formation energy -868 kcal/mol

---

Cu3VP4O16
Space group Pm (No. 6), 24 atoms in the conventional cell
Cell: a = 4.751 Å, b = 5.777 Å, c = 9.622 Å, β = 90.78 °
V ×1 at 0.9516 0.5000 0.7200
Cu ×1 at 0.0509 0.0000 0.2749
Cu ×1 at 0.4098 0.0000 0.7859
Cu ×1 at 0.5893 0.5000 0.2209
P ×1 at 0.1032 0.5000 0.3984
P ×1 at 0.3773 0.5000 0.9073
P ×1 at 0.6068 0.0000 0.0945
P ×1 at 0.9156 0.0000 0.5882
O ×1 at 0.1473 0.5000 0.5697
O ×2 at 0.2517 0.7138 0.3451
O ×1 at 0.2289 0.0000 0.6122
O ×1 at 0.2939 0.0000 0.1187
O ×2 at 0.2087 0.6975 0.8321
O ×1 at 0.3534 0.5000 0.0601
O ×1 at 0.6544 0.0000 0.9386
O ×2 at 0.7709 0.2019 0.1669
O ×1 at 0.6818 0.5000 0.8586
O ×1 at 0.7885 0.5000 0.3899
O ×2 at 0.7822 0.2162 0.6669
O ×1 at 0.8202 0.0000 0.4400
Volume 264.0 Å³ per formula unit, formation energy -1052 kcal/mol

---

CuV2P2O10
Space group Pbca (No. 61), 120 atoms in the conventional cell
Cell: a = 7.305 Å, b = 12.640 Å, c = 14.474 Å
V ×8 at 0.7132 0.2521 0.4884
V ×8 at 0.5272 0.9791 0.7354
Cu ×8 at 0.8777 0.1177 0.6271
P ×8 at 0.7338 0.5006 0.4388
P ×8 at 0.9990 0.7373 0.6891
O ×8 at 0.2573 0.4850 0.7913
O ×8 at 0.4363 0.5023 0.6264
O ×8 at 0.2715 0.9043 0.9991
O ×8 at 0.3247 0.7751 0.3719
O ×8 at 0.5000 0.7591 0.5413
O ×8 at 0.2846 0.0986 0.9970
O ×8 at 0.4825 0.8301 0.7459
O ×8 at 0.1673 0.7441 0.6291
O ×8 at 0.5129 0.8629 0.2488
O ×8 at 0.5933 0.4868 0.8833
Volume 167.1 Å³ per formula unit, formation energy -805 kcal/mol

---

ZnCu3P4O14
Space group P1 (No. 1), 44 atoms in the conventional cell
Cell: a = 7.085 Å, b = 7.867 Å, c = 9.186 Å, α = 90.15 °, β = 106.96 °, γ = 90.41 °
Zn ×1 at 0.4007 0.0487 0.9282
Zn ×1 at 0.5276 0.3947 0.4970
Cu ×1 at 0.1712 0.1346 0.5002
Cu ×1 at 0.8265 0.6301 0.0019
Cu ×1 at 0.8239 0.8724 0.4939
Cu ×1 at 0.1706 0.3707 0.0076
Cu ×1 at 0.9990 0.9984 0.0031
Cu ×1 at 0.0001 0.5074 0.4975
P ×1 at 0.5762 0.9742 0.7055
P ×1 at 0.4253 0.4544 0.7963
P ×1 at 0.4274 0.0422 0.2917
P ×1 at 0.5807 0.5241 0.2078
P ×1 at 0.8913 0.2160 0.7024
P ×1 at 0.1151 0.7112 0.7996
P ×1 at 0.1117 0.7922 0.3011
P ×1 at 0.8929 0.2868 0.2019
O ×1 at 0.8622 0.3902 0.6308
O ×1 at 0.1534 0.8883 0.8724
O ×1 at 0.1351 0.6180 0.3685
O ×1 at 0.8861 0.1109 0.1405
O ×1 at 0.3560 0.4184 0.6251
O ×1 at 0.6327 0.9564 0.8789
O ×1 at 0.6457 0.5424 0.3823
O ×1 at 0.3413 0.0811 0.1226
O ×1 at 0.6627 0.8400 0.6293
O ×1 at 0.3425 0.3132 0.8776
O ×1 at 0.3658 0.1848 0.3856
O ×1 at 0.6708 0.6633 0.1379
O ×1 at 0.6676 0.1552 0.6722
O ×1 at 0.3270 0.6299 0.8239
O ×1 at 0.3279 0.8703 0.3258
O ×1 at 0.6704 0.3444 0.1747
O ×1 at 0.3623 0.5033 0.1483
O ×1 at 0.6435 0.0124 0.3442
O ×1 at 0.6413 0.4830 0.8571
O ×1 at 0.3571 0.0037 0.6522
O ×1 at 0.0217 0.7945 0.1267
O ×1 at 0.9855 0.2973 0.3766
O ×1 at 0.9811 0.2080 0.8759
O ×1 at 0.0218 0.7131 0.6268
O ×1 at 0.9876 0.4131 0.1214
O ×1 at 0.0122 0.9123 0.3831
O ×1 at 0.0070 0.5994 0.8805
O ×1 at 0.9917 0.0952 0.6234
Volume 244.8 Å³ per formula unit, formation energy -1022 kcal/mol

---

ZnCu2P2O9
Space group Pnma (No. 62), 56 atoms in the conventional cell
Cell: a = 14.749 Å, b = 6.031 Å, c = 6.769 Å
Zn ×4 at 0.2214 0.2500 0.8697
Cu ×4 at 0.1225 0.2500 0.3632
Cu ×4 at 0.0000 0.5000 0.0000
P ×4 at 0.0710 0.7500 0.3704
P ×4 at 0.2977 0.2500 0.3739
O ×8 at 0.6473 0.9640 0.6301
O ×4 at 0.5322 0.7500 0.3461
O ×4 at 0.0509 0.2500 0.1251
O ×4 at 0.2305 0.2500 0.1942
O ×8 at 0.6380 0.5583 0.1182
O ×4 at 0.0054 0.2500 0.4883
O ×4 at 0.2693 0.7500 0.0527
Volume 150.5 Å³ per formula unit, formation energy -522 kcal/mol

---

ZnCuP4O12
Space group C2/c (No. 15), 72 atoms in the conventional cell
Cell: a = 12.075 Å, b = 8.181 Å, c = 9.618 Å, β = 118.99 °
Zn ×4 at 0.0000 0.9443 0.7500
Cu ×4 at 0.7500 0.2500 0.0000
P ×8 at 0.6961 0.0007 0.6956
P ×8 at 0.0098 0.7358 0.4739
O ×8 at 0.5881 0.8746 0.6712
O ×8 at 0.6316 0.1210 0.5485
O ×8 at 0.7387 0.0824 0.8488
O ×8 at 0.7958 0.9125 0.6733
O ×8 at 0.4616 0.2534 0.5899
O ×8 at 0.0415 0.8813 0.4117
Volume 207.8 Å³ per formula unit, formation energy -931 kcal/mol